# Mg14VM (Amm2), M = Cr, Mn, Fe, Cu and Zn (computed, ±5 kJ/mol per atom)

compound  a (Å)   b (Å)  c (Å)   volume per formula unit (Å³)  M–Mg distance (Å)  energy of formation (kJ/mol)
Mg14VCr   10.070  6.223  10.904  341.7                         3.00               213
Mg14VMn   10.089  6.231  10.911  343.0                         3.01               154
Mg14VFe   9.993   6.188  10.866  336.0                         2.94               218
Mg14VCu   9.949   6.278  10.789  336.9                         2.91               149
Mg14VZn   10.070  6.256  10.843  341.5                         2.98               118